Crystal structures (calculated, from a machine-learned potential, ±0.03 eV per atom)

### Sb
Space group R-3m (No. 166), 6 atoms in the conventional cell
Cell: a = 4.294 Å, c = 11.256 Å
Sb ×6; neighbours 6 Sb at 2.91–3.33 Å
Volume 30.0 Å³ per formula unit, formation energy 0.00 eV per formula unit

### K3AlO3
Space group C2/m (No. 12), 28 atoms in the conventional cell
Cell: a = 6.953 Å, b = 10.928 Å, c = 6.399 Å, β = 102.56 °
K ×4; neighbours 5 O at 2.53–2.81 Å
K ×4; neighbours 6 O at 2.68–3.07 Å
K ×4; neighbours 6 O at 2.72–3.17 Å
Al ×4; neighbours 4 O at 1.75–1.83 Å
O ×8; neighbours 1 Al at 1.75 Å, 6 K at 2.68–2.83 Å
O ×4; neighbours 2 Al at 1.82 Å, 5 K at 2.53–3.17 Å
Volume 118.6 Å³ per formula unit, formation energy -15.86 eV per formula unit

### FeSiO3
Space group C2/c (No. 15), 40 atoms in the conventional cell
Cell: a = 9.532 Å, b = 8.996 Å, c = 5.011 Å, β = 103.07 °
Fe ×4; neighbours 6 O at 1.99–2.43 Å
Fe ×4; neighbours 6 O at 2.09–2.18 Å
Si ×8; neighbours 4 O at 1.60–1.66 Å
O ×8; neighbours 2 Si at 1.66 Å, 1 Fe at 2.43 Å
O ×8; neighbours 1 Si at 1.60 Å, 2 Fe at 1.99–2.10 Å
O ×8; neighbours 1 Si at 1.62 Å, 3 Fe at 2.09–2.18 Å
Volume 52.3 Å³ per formula unit, formation energy -12.50 eV per formula unit

### Li2NiGeO4
Space group Pnma (No. 62), 32 atoms in the conventional cell
Cell: a = 10.739 Å, b = 6.420 Å, c = 4.924 Å
Li ×8; neighbours 4 O at 1.94–1.98 Å
Ni ×4; neighbours 4 O at 1.96–1.98 Å
Ge ×4; neighbours 4 O at 1.75 Å
O ×8; neighbours 1 Ge at 1.75 Å, 2 Li at 1.94–1.98 Å, 1 Ni at 1.96 Å
O ×4; neighbours 1 Ge at 1.76 Å, 2 Li at 1.94 Å, 1 Ni at 1.98 Å
O ×4; neighbours 1 Ge at 1.76 Å, 2 Li at 1.94 Å, 1 Ni at 1.98 Å
Volume 84.9 Å³ per formula unit, formation energy -15.84 eV per formula unit